Crystal structures (calculated, ±3 kJ/mol per atom)

Na3PrTi2Nb2O12
Space group P1 (No. 1), 20 atoms in the conventional cell
Cell: a = 5.445 Å, b = 5.484 Å, c = 7.728 Å, α = 90.02 °, β = 90.05 °, γ = 90.59 °
Na ×1 at 0.4889 0.4986 0.7482
Na ×1 at 0.9997 0.9984 0.7509
Na ×1 at 0.4888 0.5366 0.2502
Pr ×1 at 0.0033 0.0353 0.2507
Ti ×1 at 0.4981 0.0186 0.0072
Ti ×1 at 0.9829 0.5159 0.4985
Nb ×1 at 0.4955 0.0133 0.5119
Nb ×1 at 0.9881 0.5144 0.9859
O ×1 at 0.4444 0.0192 0.7523
O ×1 at 0.0666 0.4896 0.7475
O ×1 at 0.5707 0.9690 0.2479
O ×1 at 0.9382 0.4871 0.2514
O ×1 at 0.8001 0.1935 0.9839
O ×1 at 0.7190 0.7044 0.5331
O ×1 at 0.2130 0.7811 0.4658
O ×1 at 0.2868 0.2684 0.0462
O ×1 at 0.2134 0.7833 0.0342
O ×1 at 0.2861 0.2710 0.4534
O ×1 at 0.8027 0.1965 0.5172
O ×1 at 0.7139 0.7059 0.9635
Volume 230.8 Å³ per formula unit, formation energy -5818 kJ/mol

---

NaPrZrNbO6
Space group F-43m (No. 216), 40 atoms in the conventional cell
Cell: a = 8.064 Å
Na ×4 at 0.2500 0.2500 0.2500
Pr ×4 at 0.7500 0.7500 0.7500
Zr ×4 at 0.0000 0.0000 0.5000
Nb ×4 at 0.0000 0.5000 0.5000
O ×24 at 0.7452 0.0000 0.5000
Volume 131.1 Å³ per formula unit, formation energy -2967 kJ/mol
Same arrangement of atoms: BaSrSmFeO6, SrEuFeBiO6, BaCaFeWO6, NaCaTbFeO6